## Crystal structures (calculated, ±1.2 kcal/mol per atom)

### CuRh2S4
Space group Fd-3m (No. 227), 56 atoms in the conventional cell, origin choice 2
Cell: a = 9.757 Å
Cu ×8 at 0.3750 0.3750 0.8750; neighbours 4 S at 2.27 Å
Rh ×16 at 0.5000 0.7500 0.7500; neighbours 6 S at 2.35 Å
S ×32 at 0.2408 0.2408 0.7408; neighbours 1 Cu at 2.27 Å, 3 Rh at 2.35 Å
Volume 116.1 Å³ per formula unit, formation energy -83 kcal/mol

### Sc2RhCu
Space group Fm-3m (No. 225), 16 atoms in the conventional cell
Cell: a = 6.443 Å
Sc ×8 at 0.2500 0.2500 0.2500; neighbours 4 Rh at 2.79 Å, 4 Cu at 2.79 Å, 6 Sc at 3.22 Å
Cu ×4 at 0.5000 0.0000 0.5000; neighbours 8 Sc at 2.79 Å, 6 Rh at 3.22 Å
Rh ×4 at 0.0000 0.0000 0.5000; neighbours 8 Sc at 2.79 Å, 6 Cu at 3.22 Å
Volume 66.9 Å³ per formula unit, formation energy -58 kcal/mol

### Rh2CuSi
Space group Fm-3m (No. 225), 16 atoms in the conventional cell
Cell: a = 5.825 Å
Cu ×4 at 0.0000 0.0000 0.0000; neighbours 8 Rh at 2.52 Å, 6 Si at 2.91 Å
Si ×4 at 0.5000 0.5000 0.5000; neighbours 8 Rh at 2.52 Å, 6 Cu at 2.91 Å
Rh ×8 at 0.2500 0.7500 0.2500; neighbours 4 Cu at 2.52 Å, 4 Si at 2.52 Å, 6 Rh at 2.91 Å
Volume 49.4 Å³ per formula unit, formation energy -51 kcal/mol

### Rh2CuSn
Space group Fm-3m (No. 225), 16 atoms in the conventional cell
Cell: a = 6.120 Å
Cu ×4 at 0.0000 0.0000 0.5000; neighbours 8 Rh at 2.65 Å, 6 Sn at 3.06 Å
Sn ×4 at 0.0000 0.5000 0.5000; neighbours 8 Rh at 2.65 Å, 6 Cu at 3.06 Å
Rh ×8 at 0.7500 0.7500 0.7500; neighbours 4 Cu at 2.65 Å, 4 Sn at 2.65 Å, 6 Rh at 3.06 Å
Volume 57.3 Å³ per formula unit, formation energy -40 kcal/mol

---

## Crystal structures (±0.05 eV/atom)

TaRh2Cu
Space group Fm-3m (No. 225), 16 atoms in the conventional cell
Cell: a = 6.076 Å
Ta ×4; neighbours 8 Rh at 2.63 Å, 6 Cu at 3.04 Å
Cu ×4; neighbours 8 Rh at 2.63 Å, 6 Ta at 3.04 Å
Rh ×8; neighbours 4 Cu at 2.63 Å, 4 Ta at 2.63 Å, 6 Rh at 3.04 Å
Volume 56.1 Å³ per formula unit, formation energy -0.484 eV/atom
Same arrangement of atoms: MoMn2Al, Ho2OsAu, Lu2PtAg, Ru2AlGe

Ti2RhCu
Space group Fm-3m (No. 225), 16 atoms in the conventional cell
Cell: a = 6.158 Å
Ti ×8; neighbours 4 Rh at 2.67 Å, 4 Cu at 2.67 Å, 6 Ti at 3.08 Å
Cu ×4; neighbours 8 Ti at 2.67 Å, 6 Rh at 3.08 Å
Rh ×4; neighbours 8 Ti at 2.67 Å, 6 Cu at 3.08 Å
Volume 58.4 Å³ per formula unit, formation energy -0.377 eV/atom
Same arrangement of atoms: Hf2RhCu, LiHfPd2, TaFeRu2, YScPd2

Y2RhCu
Space group Fm-3m (No. 225), 16 atoms in the conventional cell
Cell: a = 6.854 Å
Y ×8; neighbours 4 Rh at 2.97 Å, 4 Cu at 2.97 Å, 6 Y at 3.43 Å
Cu ×4; neighbours 8 Y at 2.97 Å
Rh ×4; neighbours 8 Y at 2.97 Å
Volume 80.5 Å³ per formula unit, formation energy -0.538 eV/atom
Same arrangement of atoms: Pm2ZnSn, Ca2HgPb, Pm2AgGa, LiSr2Al

Yb2RhCu
Space group Fm-3m (No. 225), 16 atoms in the conventional cell
Cell: a = 6.752 Å
Yb ×8; neighbours 4 Cu at 2.92 Å, 4 Rh at 2.92 Å, 6 Yb at 3.38 Å
Cu ×4; neighbours 8 Yb at 2.92 Å, 6 Rh at 3.38 Å
Rh ×4; neighbours 8 Yb at 2.92 Å, 6 Cu at 3.38 Å
Volume 76.9 Å³ per formula unit, formation energy -0.326 eV/atom
Same arrangement of atoms: Ti2MoPd, Yb2PdAg, TiMn2Re, Y2RuCd

RhCuZn2
Space group I4/mmm (No. 139), 8 atoms in the conventional cell
Cell: a = 3.940 Å, c = 6.710 Å
Zn ×4; neighbours 4 Cu at 2.59 Å, 4 Rh at 2.59 Å, 4 Zn at 2.79 Å
Cu ×2; neighbours 8 Zn at 2.59 Å, 6 Rh at 2.79–3.36 Å
Rh ×2; neighbours 8 Zn at 2.59 Å, 6 Cu at 2.79–3.36 Å
Volume 52.1 Å³ per formula unit, formation energy -0.322 eV/atom

Zr2RhCu
Space group Fm-3m (No. 225), 16 atoms in the conventional cell
Cell: a = 6.520 Å
Zr ×8; neighbours 4 Rh at 2.82 Å, 4 Cu at 2.82 Å, 6 Zr at 3.26 Å
Cu ×4; neighbours 8 Zr at 2.82 Å, 6 Rh at 3.26 Å
Rh ×4; neighbours 8 Zr at 2.82 Å, 6 Cu at 3.26 Å
Volume 69.3 Å³ per formula unit, formation energy -0.431 eV/atom
Same arrangement of atoms: TiMn2Ge, TaMnRe2, LiHfPt2, Ta2CrFe